## Relaxed crystal structure (computed, ±0.03 eV per atom)

Sr2NiN6O12
Space group P1 (No. 1), 21 atoms in the conventional cell
Cell: a = 7.000 Å, b = 7.223 Å, c = 7.552 Å, α = 64.82 °, β = 62.96 °, γ = 61.41 °
Sr ×1 at 0.8589 0.6673 0.8439
Sr ×1 at 0.1561 0.1909 0.3080
Ni ×1 at 0.1095 0.9977 0.9796
N ×1 at 0.3416 0.7118 0.6990
N ×1 at 0.6232 0.0089 0.1366
N ×1 at 0.7755 0.2699 0.6650
N ×1 at 0.4406 0.1043 0.6718
N ×1 at 0.0097 0.7106 0.4148
N ×1 at 0.6468 0.5384 0.2650
O ×1 at 0.1709 0.8399 0.6334
O ×1 at 0.2445 0.1610 0.6632
O ×1 at 0.1534 0.3824 0.9665
O ×1 at 0.7316 0.3810 0.7604
O ×1 at 0.5811 0.1548 0.2068
O ×1 at 0.4549 0.9947 0.8508
O ×1 at 0.4835 0.4981 0.3690
O ×1 at 0.0314 0.5818 0.3354
O ×1 at 0.0661 0.8762 0.2901
O ×1 at 0.3178 0.7154 0.8715
O ×1 at 0.8289 0.9335 0.0223
O ×1 at 0.9740 0.2814 0.0467
Volume 287.8 Å³ per formula unit, formation energy -13.85 eV per formula unit